Isostructural A2Cu2In, A = La, Ce, Pr, Tb, Er, Tm, Yb and Lu, P4/mbm (No. 127) (computed, machine-learned potential, ±5 kJ/mol per atom)

| compound | a (Å) | c (Å) | volume per formula unit (Å³) | formation energy from the elements (kJ/mol) |
| --- | --- | --- | --- | --- |
| La2Cu2In | 7.773 | 3.955 | 119.5 | -176 |
| Ce2Cu2In | 7.708 | 3.874 | 115.1 | -180 |
| Pr2Cu2In | 7.656 | 3.863 | 113.2 | -191 |
| Tb2Cu2In | 7.470 | 3.750 | 104.6 | -207 |
| Er2Cu2In | 7.405 | 3.685 | 101.0 | -217 |
| Tm2Cu2In | 7.387 | 3.672 | 100.2 | -215 |
| Yb2Cu2In | 7.444 | 3.838 | 106.3 | -140 |
| Lu2Cu2In | 7.335 | 3.643 | 98.0 | -206 |


Isostructural E2Fe17C3, E = Nd, Sm, Gd, Tb, Dy, Ho, Er, Tm and Lu, R-3m (No. 166) (±0.05 eV per atom)

compound   a (Å)  c (Å)   volume per formula unit (Å³)  energy of formation (eV per formula unit)
Nd2Fe17C3  8.742  12.473  275.2                         -0.63
Sm2Fe17C3  8.704  12.470  272.7                         -0.93
Gd2Fe17C3  8.677  12.484  271.3                         -1.12
Tb2Fe17C3  8.653  12.489  270.0                         -1.24
Dy2Fe17C3  8.637  12.494  269.1                         -1.28
Ho2Fe17C3  8.624  12.495  268.3                         -1.29
Er2Fe17C3  8.610  12.499  267.5                         -1.35
Tm2Fe17C3  8.599  12.500  266.8                         -1.29
Lu2Fe17C3  8.579  12.500  265.6                         -1.21


Isostructural Z2Fe17H3, Z = Ce, Pr, Nd, Sm and Gd, R-3m (No. 166)

{"compound": "Ce2Fe17H3", "a (Å)": "8.618", "c (Å)": "12.406", "volume per formula unit (Å³)": "266.0", "formation energy from the elements (eV per formula unit)": "-0.59"}
{"compound": "Pr2Fe17H3", "a (Å)": "8.652", "c (Å)": "12.424", "volume per formula unit (Å³)": "268.5", "formation energy from the elements (eV per formula unit)": "-0.26"}
{"compound": "Nd2Fe17H3", "a (Å)": "8.635", "c (Å)": "12.415", "volume per formula unit (Å³)": "267.2", "formation energy from the elements (eV per formula unit)": "-0.34"}
{"compound": "Sm2Fe17H3", "a (Å)": "8.601", "c (Å)": "12.407", "volume per formula unit (Å³)": "264.9", "formation energy from the elements (eV per formula unit)": "-0.52"}
{"compound": "Gd2Fe17H3", "a (Å)": "8.584", "c (Å)": "12.384", "volume per formula unit (Å³)": "263.4", "formation energy from the elements (eV per formula unit)": "-0.64"}